Relaxed crystal structures (calculated, ±0.05 eV per atom)

CaV8O24
Space group Pm (No. 6), 33 atoms in the conventional cell
Cell: a = 11.160 Å, b = 3.673 Å, c = 11.556 Å, β = 100.63 °
Ca ×1; neighbours 7 O at 2.23–2.62 Å
V ×1; neighbours 6 O at 1.57–2.66 Å
V ×1; neighbours 6 O at 1.57–2.51 Å
V ×1; neighbours 6 O at 1.57–2.69 Å
V ×1; neighbours 6 O at 1.62–2.53 Å
V ×1; neighbours 6 O at 1.58–2.42 Å
V ×1; neighbours 6 O at 1.58–2.31 Å
V ×1; neighbours 6 O at 1.61–2.37 Å
V ×1; neighbours 6 O at 1.58–2.41 Å
O ×1; neighbours 3 V at 1.90–1.95 Å
O ×1; neighbours 3 V at 1.90–1.97 Å
O ×1; neighbours 3 V at 1.91–1.96 Å
O ×1; neighbours 3 V at 1.90–1.95 Å
O ×1; neighbours 3 V at 1.80–2.37 Å
O ×1; neighbours 3 V at 1.80–2.41 Å
O ×1; neighbours 3 V at 1.81–2.42 Å
O ×1; neighbours 3 V at 1.74–2.31 Å
O ×1; neighbours 1 V at 1.58 Å
O ×1; neighbours 1 V at 1.58 Å
O ×1; neighbours 1 V at 1.61 Å, 1 Ca at 2.38 Å
O ×1; neighbours 1 V at 1.58 Å
O ×1; neighbours 1 V at 1.57 Å
O ×1; neighbours 1 V at 1.57 Å
O ×1; neighbours 1 V at 1.57 Å
O ×1; neighbours 1 V at 1.62 Å, 1 Ca at 2.33 Å
O ×1; neighbours 4 V at 1.91–2.69 Å
O ×1; neighbours 4 V at 1.92–2.53 Å
O ×1; neighbours 4 V at 1.92–2.66 Å
O ×1; neighbours 4 V at 1.91–2.51 Å
O ×1
O ×1; neighbours 1 Ca at 2.62 Å
O ×1; neighbours 1 O at 1.36 Å, 2 Ca at 2.23 Å
O ×1; neighbours 1 O at 1.36 Å, 2 Ca at 2.25 Å
Volume 465.6 Å³ per formula unit, formation energy -65.29 eV per formula unit

La3AlO
Space group Pm-3m (No. 221), 5 atoms in the conventional cell
Cell: a = 5.010 Å
La ×3; neighbours 2 O at 2.51 Å, 8 La at 3.54 Å, 4 Al at 3.54 Å
Al ×1; neighbours 12 La at 3.54 Å
O ×1; neighbours 6 La at 2.51 Å
Volume 125.8 Å³ per formula unit, formation energy -7.11 eV per formula unit

Ba3Rh4Ge16
Space group I4/mmm (No. 139), 46 atoms in the conventional cell
Cell: a = 6.492 Å, c = 22.200 Å
Ba ×4; neighbours 16 Ge at 3.45–3.53 Å, 2 Rh at 3.58 Å, 4 Ba at 4.59 Å
Ba ×2; neighbours 16 Ge at 3.56–3.63 Å, 8 Rh at 3.80 Å
Ge ×16; neighbours 2 Rh at 2.47 Å, 2 Ge at 2.70–2.72 Å, 3 Ba at 3.53–3.63 Å
Ge ×8; neighbours 2 Rh at 2.46 Å, 2 Ge at 2.51 Å, 2 Ba at 3.56 Å
Ge ×4; neighbours 5 Ge at 2.49–2.70 Å, 4 Ba at 3.45 Å
Ge ×4; neighbours 5 Ge at 2.49–2.72 Å, 4 Ba at 3.51 Å
Rh ×8; neighbours 6 Ge at 2.46 Å, 3 Ba at 3.58–3.80 Å
Volume 467.8 Å³ per formula unit, formation energy -9.65 eV per formula unit

MgTi
Space group I4/mmm (No. 139), 16 atoms in the conventional cell
Cell: a = 4.345 Å, c = 16.444 Å
Mg ×4; neighbours 8 Ti at 2.97–3.08 Å, 4 Mg at 3.01 Å
Mg ×4; neighbours 8 Mg at 3.01–3.07 Å, 4 Ti at 3.14 Å
Ti ×4; neighbours 8 Ti at 2.85–3.07 Å, 4 Mg at 2.97 Å
Ti ×4; neighbours 5 Ti at 2.85–3.68 Å, 8 Mg at 3.08–3.14 Å
Volume 38.8 Å³ per formula unit, formation energy 0.29 eV per formula unit